Isostructural BaMg14A, A = Fe, Co, Cu and Zn, P-6m2 (No. 187) (computed, ±0.05 eV per atom)

compound  a (Å)  c (Å)   A–Mg distance (Å)  energy of formation (eV per formula unit)
BaMg14Fe  6.526  10.429  2.99               2.52
BaMg14Co  6.506  10.391  2.94               2.34
BaMg14Cu  6.522  10.455  2.99               1.62
BaMg14Zn  6.564  10.478  3.06               1.24